# Crystal structures (computed, from a machine-learned potential, ±0.03 eV per atom)

FePO4
Space group Pnma (No. 62), 24 atoms in the conventional cell
Cell: a = 9.776 Å, b = 5.757 Å, c = 4.762 Å
Fe ×4 at 0.7259 0.7500 0.0494; neighbours 6 O at 1.91–2.12 Å
P ×4 at 0.9072 0.7500 0.6022; neighbours 4 O at 1.51–1.56 Å
O ×4 at 0.8819 0.7500 0.2899; neighbours 1 P at 1.51 Å, 1 Fe at 1.91 Å
O ×4 at 0.5587 0.7500 0.8368; neighbours 1 P at 1.51 Å, 1 Fe at 1.92 Å
O ×8 at 0.8323 0.5439 0.7506; neighbours 1 P at 1.56 Å, 2 Fe at 2.03–2.12 Å
Volume 67.0 Å³ per formula unit, formation energy -13.27 eV per formula unit

CoPO4
Space group P2_1/c (No. 14), 72 atoms in the conventional cell
Cell: a = 8.762 Å, b = 8.288 Å, c = 17.468 Å, β = 119.50 °
Co ×4 at 0.6571 0.7104 0.5970; neighbours 4 O at 1.83–1.85 Å
Co ×4 at 0.3150 0.7907 0.2387; neighbours 4 O at 1.83–1.84 Å
Co ×4 at 0.0253 0.7149 0.9218; neighbours 4 O at 1.83 Å
P ×4 at 0.6619 0.3336 0.5917; neighbours 4 O at 1.53 Å
P ×4 at 0.3197 0.1651 0.2336; neighbours 4 O at 1.53 Å
P ×4 at 0.0240 0.3366 0.9157; neighbours 4 O at 1.53 Å
O ×4 at 0.1727 0.6499 0.1509; neighbours 1 P at 1.54 Å, 1 Co at 1.84 Å
O ×4 at 0.3799 0.5009 0.3838; neighbours 1 P at 1.53 Å, 1 Co at 1.84 Å
O ×4 at 0.5077 0.7435 0.4796; neighbours 1 P at 1.53 Å, 1 Co at 1.83 Å
O ×4 at 0.8500 0.7359 0.8070; neighbours 1 P at 1.53 Å, 1 Co at 1.84 Å
O ×4 at 0.0520 0.2509 0.9993; neighbours 1 P at 1.53 Å, 1 Co at 1.83 Å
O ×4 at 0.7409 0.2237 0.6726; neighbours 1 P at 1.53 Å, 1 Co at 1.84 Å
O ×4 at 0.2808 0.9956 0.1934; neighbours 1 P at 1.53 Å, 1 Co at 1.83 Å
O ×4 at 0.3915 0.1557 0.3333; neighbours 1 P at 1.53 Å, 1 Co at 1.85 Å
O ×4 at 0.1055 0.5054 0.9398; neighbours 1 P at 1.53 Å, 1 Co at 1.84 Å
O ×4 at 0.7947 0.3531 0.5591; neighbours 1 P at 1.54 Å, 1 Co at 1.84 Å
O ×4 at 0.4510 0.2467 0.2125; neighbours 1 P at 1.53 Å, 1 Co at 1.83 Å
O ×4 at 0.1125 0.2381 0.8743; neighbours 1 P at 1.53 Å, 1 Co at 1.84 Å
Volume 92.0 Å³ per formula unit, formation energy -11.28 eV per formula unit

Al11P12O48
Space group P1 (No. 1), 142 atoms in the conventional cell
Cell: a = 13.984 Å, b = 14.062 Å, c = 16.047 Å, α = 114.90 °, β = 90.45 °, γ = 119.55 °
Al: neighbours 4 to 6 O at 1.70–2.27 Å
P: neighbours 4 O at 1.49–1.61 Å
O: neighbours 1 P at 1.49–1.61 Å, 0 to 1 Al at 1.70–2.27 Å
Volume 1197.6 Å³ per formula unit, formation energy -199.63 eV per formula unit

---

# MP4O11 (P2_1/c), M = Fe, Co, Ni and Zn (±0.03 eV/atom)

- FeP4O11: a 5.329 Å, b 22.269 Å, c 7.423 Å, β 109.2 °, energy of formation −2.290 eV/atom
- CoP4O11: a 5.304 Å, b 22.235 Å, c 7.392 Å, β 109.9 °, energy of formation −2.264 eV/atom
- NiP4O11: a 5.245 Å, b 22.161 Å, c 7.344 Å, β 110.2 °, energy of formation −2.256 eV/atom
- ZnP4O11: a 5.287 Å, b 22.204 Å, c 7.393 Å, β 109.9 °, energy of formation −2.326 eV/atom